Crystal structures (computed, ±0.07 eV/atom)

ZrGeTe4
Space group Cmc2_1 (No. 36), 24 atoms in the conventional cell
Cell: a = 3.968 Å, b = 15.872 Å, c = 10.979 Å
Zr ×4 at 0.5000 0.1514 0.7266; neighbours 1 Ge at 2.84 Å, 7 Te at 2.95–3.05 Å, 2 Zr at 3.97 Å
Ge ×4 at 0.5000 0.2725 0.5363; neighbours 3 Te at 2.67–2.69 Å, 1 Zr at 2.84 Å
Te ×4 at 0.5000 0.4850 0.2560; neighbours 1 Te at 2.74 Å, 2 Zr at 2.95 Å
Te ×4 at 0.5000 0.4001 0.0391; neighbours 1 Te at 2.74 Å, 2 Zr at 2.97 Å
Te ×4 at 0.5000 0.2208 0.3034; neighbours 1 Ge at 2.69 Å, 2 Zr at 2.96 Å
Te ×4 at 0.0000 0.3822 0.4997; neighbours 2 Ge at 2.67 Å, 1 Zr at 3.05 Å
Volume 172.8 Å³ per formula unit, formation energy -0.608 eV/atom

---

Th3Ge2
Space group P4/mbm (No. 127), 10 atoms in the conventional cell
Cell: a = 7.908 Å, c = 4.162 Å
Th ×4 at 0.1770 0.3230 0.5000; neighbours 6 Ge at 3.07–3.17 Å, 11 Th at 3.58–4.16 Å
Th ×2 at 0.5000 0.5000 0.0000; neighbours 4 Ge at 3.15 Å, 10 Th at 3.58–4.16 Å
Ge ×4 at 0.8792 0.3792 0.0000; neighbours 1 Ge at 2.70 Å, 8 Th at 3.07–3.17 Å
Volume 130.1 Å³ per formula unit, formation energy -0.819 eV/atom

---

ThGe2
Space group Cmmm (No. 65), 12 atoms in the conventional cell
Cell: a = 3.988 Å, b = 16.582 Å, c = 4.134 Å
Th ×4 at 0.5000 0.8609 0.5000; neighbours 10 Ge at 3.05–3.36 Å, 7 Th at 3.99–4.61 Å
Ge ×4 at 0.5000 0.7011 0.0000; neighbours 2 Ge at 2.57 Å, 6 Th at 3.05–3.36 Å
Ge ×2 at 0.0000 0.0000 0.5000; neighbours 4 Ge at 2.87 Å, 4 Th at 3.05 Å
Ge ×2 at 0.0000 0.5000 0.0000; neighbours 4 Ge at 2.87 Å, 4 Th at 3.10 Å
Volume 68.3 Å³ per formula unit, formation energy -0.724 eV/atom